Mixtures of solids and their lowest-energy products at 0 K (calculated)

4 IrF3 + 3 Ce = 4 Ir + 3 CeF4   -3539 ± 40 kJ/mol
Rb2Te + Bi: no products of lower energy found
5 BiBr3 + 3 Pa = 2 Bi + 3 BiBr + 3 PaBr4   -1423 ± 40 kJ/mol
Ho2Se3 + Mo: no products of lower energy found
CaS + Ni: no products of lower energy found
OsSe2 + 3 Cu = Os + Cu3Se2   -32 ± 20 kJ/mol
ScBr3 + Nd = Sc + NdBr3   -131 ± 10 kJ/mol
AuBr3 + Nd = Au + NdBr3   -802 ± 10 kJ/mol
3 MnF4 + W = 3 MnF2 + WF6   -1064 ± 30 kJ/mol
NiO + Er2O3: no products of lower energy found

* * *

LaF3 + Pd: no products of lower energy found

Rb2O + 2 Li → 2 Rb + Li2O
Formation energies (eV): Rb2O -3.36; Li 0.00; Rb 0.00; Li2O -6.23.
ΔE = 2×(0.00) + 1×(-6.23) − 1×(-3.36) − 2×(0.00) = -2.87 ± 0.1 eV

Nd2Te3 + Cr2Te3: no products of lower energy found

PtTe2 + Ru → Pt + RuTe2
Formation energies (eV): PtTe2 -1.18; Ru 0.00; Pt 0.00; RuTe2 -1.31.
ΔE = 1×(0.00) + 1×(-1.31) − 1×(-1.18) − 1×(0.00) = -0.13 ± 0.15 eV

Rh2Se3 + Dy2Se3: no products of lower energy found

HfO2 + Cr: no products of lower energy found